## Crystal structures of ZnGe3 (computed, ±3 kJ/mol)

a) P6_3/mmc, 71.5 Å³ per formula unit, relative energy 3.0 kJ/mol; a = 5.809 Å, c = 4.891 Å
   Zn (0.667, 0.333, 0.250): 12 Ge at 2.90–2.96 Å
   Ge (0.335, 0.167, 0.750): 4 Zn at 2.90–2.96 Å

b) Pm-3m, 71.6 Å³ per formula unit, relative energy 0.0 kJ/mol; a = 4.152 Å
   Zn (0.000, 0.000, 0.000): 12 Ge at 2.94 Å
   Ge (0.000, 0.500, 0.500): 4 Zn at 2.94 Å

---

## Crystal structures of ZnGeAs2 (±0.6 kcal/mol)

a) R3m, 90.1 Å³ per formula unit, relative energy 7.4 kcal/mol; a = 4.006 Å, c = 19.459 Å
   Zn (0.000, 0.000, 0.491): 4 As at 2.38–2.55 Å
   Ge (0.667, 0.333, 0.341): 4 As at 2.36–2.53 Å
   As (0.667, 0.333, 0.463): 1 Ge at 2.36 Å, 3 Zn at 2.38 Å
   As (0.000, 0.000, 0.622): 3 Ge at 2.53 Å, 1 Zn at 2.55 Å
b) P-4m2, 89.0 Å³ per formula unit, relative energy 2.8 kcal/mol; a = 3.957 Å, c = 5.686 Å
   Zn (0.500, 0.500, 0.000): 4 As at 2.42 Å
   Ge (0.000, 0.000, 0.500): 4 As at 2.45 Å
   As (0.500, 0.000, 0.755): 2 Zn at 2.42 Å, 2 Ge at 2.45 Å
c) I-42d, 89.2 Å³ per formula unit, relative energy 0.0 kcal/mol; a = 5.655 Å, c = 11.151 Å
   Zn (0.000, 0.000, 0.500): 4 As at 2.45 Å
   Ge (0.500, 0.500, 0.500): 4 As at 2.43 Å
   As (0.750, 0.747, 0.375): 2 Ge at 2.43 Å, 2 Zn at 2.45 Å